## Crystal structures (calculated, ±5 kJ/mol per atom)

### LaMn2Ni3
Space group P6/mmm (No. 191), 6 atoms in the conventional cell
Cell: a = 5.267 Å, c = 3.949 Å
La ×1 at 0.0000 0.0000 0.0000; neighbours 6 Mn at 3.04 Å, 12 Ni at 3.29 Å, 2 La at 3.95 Å
Mn ×2 at 0.6667 0.3333 0.0000; neighbours 6 Ni at 2.49 Å, 3 Mn at 3.04 Å, 3 La at 3.04 Å
Ni ×3 at 0.0000 0.5000 0.5000; neighbours 4 Mn at 2.49 Å, 4 Ni at 2.63 Å, 4 La at 3.29 Å
Volume 94.9 Å³ per formula unit, formation energy −116 kJ/mol

### NiLa4Mn3O12
Space group P-1 (No. 2), 20 atoms in the conventional cell
Cell: a = 5.487 Å, b = 5.499 Å, c = 7.781 Å, α = 89.86 °, β = 89.72 °, γ = 89.30 °
La ×2 at 0.4968 0.5301 0.7526; neighbours 12 O at 2.41–3.23 Å
La ×2 at 0.0095 0.0341 0.7536; neighbours 12 O at 2.41–3.30 Å
Mn ×1 at 0.5000 0.0000 0.5000; neighbours 6 O at 1.89–2.07 Å
Mn ×1 at 0.0000 0.5000 0.5000; neighbours 6 O at 1.91–2.09 Å
Mn ×1 at 0.5000 0.0000 0.0000; neighbours 6 O at 1.91 Å
Ni ×1 at 0.0000 0.5000 0.0000; neighbours 6 O at 2.03–2.06 Å
O ×2 at 0.5727 0.9900 0.7604; neighbours 2 Mn at 1.91–2.07 Å, 4 La at 2.41–3.10 Å
O ×2 at 0.9347 0.4917 0.7418; neighbours 1 Mn at 1.91 Å, 1 Ni at 2.04 Å, 4 La at 2.41–3.10 Å
O ×2 at 0.2312 0.7877 0.9638; neighbours 1 Mn at 1.91 Å, 1 Ni at 2.06 Å, 4 La at 2.44–3.18 Å
O ×2 at 0.2823 0.2856 0.5369; neighbours 2 Mn at 1.96–1.98 Å, 4 La at 2.47–3.30 Å
O ×2 at 0.7695 0.2051 0.4624; neighbours 2 Mn at 1.89–2.09 Å, 4 La at 2.44–3.23 Å
O ×2 at 0.7111 0.7277 0.0381; neighbours 1 Mn at 1.91 Å, 1 Ni at 2.03 Å, 4 La at 2.44–3.23 Å
Volume 234.8 Å³ per formula unit, formation energy −5622 kJ/mol

### La15Mn16O48
Space group P1 (No. 1), 79 atoms in the conventional cell
Cell: a = 5.438 Å, b = 12.215 Å, c = 14.541 Å, α = 85.45 °, β = 79.43 °, γ = 77.93 °
La: neighbours 12 O at 2.40–3.28 Å
Mn: neighbours 6 O at 1.90–2.01 Å
O: neighbours 2 Mn at 1.90–2.01 Å, 2 to 4 La at 2.40–3.28 Å
Volume 927.6 Å³ per formula unit, formation energy −22321 kJ/mol

### La5Mn6O18
Space group C2/c (No. 15), 116 atoms in the conventional cell
Cell: a = 17.045 Å, b = 7.753 Å, c = 10.765 Å, β = 108.49 °
La ×8 at 0.6623 0.7557 0.5746; neighbours 12 O at 2.49–3.03 Å
La ×4 at 0.0000 0.2498 0.7500; neighbours 12 O at 2.52–2.85 Å
La ×8 at 0.6637 0.2560 0.5878; neighbours 12 O at 2.50–3.01 Å
Mn ×4 at 0.0000 0.0000 0.5000; neighbours 6 O at 1.92–1.95 Å
Mn ×8 at 0.6656 0.0008 0.8310; neighbours 6 O at 1.88–1.95 Å
Mn ×8 at 0.6657 0.4996 0.8345; neighbours 6 O at 1.88–1.94 Å
Mn ×4 at 0.0000 0.5000 0.0000; neighbours 6 O at 1.92–1.95 Å
O ×8 at 0.7385 0.9985 0.7249; neighbours 2 Mn at 1.93 Å, 4 La at 2.55–3.03 Å
O ×8 at 0.8258 0.7500 0.6631; neighbours 2 Mn at 1.94 Å, 3 La at 2.63 Å
O ×8 at 0.5009 0.2499 0.4969; neighbours 2 Mn at 1.94 Å, 3 La at 2.63–2.65 Å
O ×8 at 0.9038 0.4866 0.5604; neighbours 2 Mn at 1.91–1.95 Å, 3 La at 2.50–2.85 Å
O ×8 at 0.9221 0.4802 0.8275; neighbours 2 Mn at 1.88–1.92 Å, 3 La at 2.52–2.90 Å
O ×8 at 0.5964 0.5142 0.6568; neighbours 2 Mn at 1.91–1.95 Å, 3 La at 2.49–2.84 Å
O ×8 at 0.7387 0.5011 0.5136; neighbours 2 Mn at 1.93 Å, 4 La at 2.55–3.01 Å
O ×8 at 0.6727 0.7500 0.8375; neighbours 2 Mn at 1.94 Å, 4 La at 2.65–2.79 Å
O ×8 at 0.5784 0.5199 0.9056; neighbours 2 Mn at 1.88–1.92 Å, 3 La at 2.52–2.88 Å
Volume 337.3 Å³ per formula unit, formation energy −7854 kJ/mol

---

## Crystal structures (±0.7 kcal/mol per atom)

La4MnO8
Space group C2/m (No. 12), 26 atoms in the conventional cell
Cell: a = 12.626 Å, b = 5.282 Å, c = 5.453 Å, β = 90.02 °
La ×4 at 0.1326 0.0000 0.4996
La ×4 at 0.1348 0.5000 0.9760
Mn ×2 at 0.5000 0.5000 0.0000
O ×4 at 0.1609 0.0000 0.9776
O ×4 at 0.1896 0.5000 0.5583
O ×8 at 0.0064 0.7532 0.2372
Volume 181.8 Å³ per formula unit, formation energy −985 kcal/mol

---

La6Mn5O18
Space group P-1 (No. 2), 58 atoms in the conventional cell
Cell: a = 7.734 Å, b = 9.316 Å, c = 11.007 Å, α = 107.60 °, β = 90.25 °, γ = 113.30 °
La ×2 at 0.9012 0.3164 0.0795
La ×2 at 0.4225 0.3123 0.0762
La ×2 at 0.2448 0.9960 0.7516
La ×2 at 0.3992 0.3161 0.5791
La ×2 at 0.7463 0.9970 0.7486
La ×2 at 0.9198 0.3122 0.5817
Mn ×2 at 0.3303 0.6606 0.1682
Mn ×2 at 0.8313 0.6647 0.1633
Mn ×1 at 0.0000 0.0000 0.0000
Mn ×2 at 0.3315 0.6637 0.6636
Mn ×1 at 0.5000 0.0000 0.5000
Mn ×2 at 0.8296 0.6604 0.6652
O ×2 at 0.6194 0.2002 0.9257
O ×2 at 0.7681 0.0076 0.0270
O ×2 at 0.5799 0.6580 0.1401
O ×2 at 0.9481 0.8520 0.1050
O ×2 at 0.8677 0.8010 0.8374
O ×2 at 0.7899 0.5292 0.9808
O ×2 at 0.9351 0.8398 0.6120
O ×2 at 0.0763 0.6671 0.6934
O ×2 at 0.9163 0.3315 0.8100
O ×2 at 0.2757 0.5206 0.7802
O ×2 at 0.2070 0.4727 0.5132
O ×2 at 0.1219 0.1948 0.6732
O ×2 at 0.2880 0.5354 0.2844
O ×2 at 0.5410 0.1431 0.6771
O ×2 at 0.4185 0.3453 0.3629
O ×2 at 0.4424 0.8402 0.8091
O ×2 at 0.2655 0.0019 0.4725
O ×2 at 0.3816 0.8135 0.5571
Volume 343.7 Å³ per formula unit, formation energy −1984 kcal/mol

---

La7Mn8O24
Space group I-4m2 (No. 119), 78 atoms in the conventional cell
Cell: a = 7.656 Å, c = 15.518 Å
La ×2 at 0.5000 0.0000 0.2500
La ×4 at 0.5000 0.5000 0.2486
La ×2 at 0.5000 0.5000 0.0000
La ×2 at 0.0000 0.0000 0.0000
La ×4 at 0.0000 0.5000 0.0026
Mn ×16 at 0.7529 0.7480 0.1266
O ×8 at 0.2637 0.2363 0.2500
O ×8 at 0.5000 0.2120 0.3773
O ×8 at 0.2452 0.7548 0.0000
O ×8 at 0.2297 0.5000 0.1156
O ×8 at 0.5000 0.7161 0.1237
O ×8 at 0.7054 0.5000 0.3758
Volume 454.8 Å³ per formula unit, formation energy −2572 kcal/mol

---

LaMnO3
Space group P4/mbm (No. 127), 10 atoms in the conventional cell
Cell: a = 5.462 Å, c = 3.945 Å
La ×2 at 0.0000 0.5000 0.5000
Mn ×2 at 0.0000 0.0000 0.0000
O ×2 at 0.0000 0.0000 0.5000
O ×4 at 0.2044 0.2956 0.0000
Volume 58.8 Å³ per formula unit, formation energy −342 kcal/mol
Same arrangement of atoms: CsDyBr3